# Crystal structures (computed, ±0.07 eV per atom)

### Ac2CdTl
Space group Fm-3m (No. 225), 16 atoms in the conventional cell
Cell: a = 8.082 Å
Ac ×8 at 0.7500 0.7500 0.2500; neighbours 4 Cd at 3.50 Å, 4 Tl at 3.50 Å, 6 Ac at 4.04 Å
Tl ×4 at 0.5000 0.5000 0.0000; neighbours 8 Ac at 3.50 Å
Cd ×4 at 0.0000 0.0000 0.5000; neighbours 8 Ac at 3.50 Å
Volume 132.0 Å³ per formula unit, formation energy -1.64 eV per formula unit

---

### AcZn2Cd
Space group Fm-3m (No. 225), 16 atoms in the conventional cell
Cell: a = 7.184 Å
Ac ×4 at 0.5000 0.0000 0.0000; neighbours 8 Zn at 3.11 Å, 6 Cd at 3.59 Å, 12 Ac at 5.08 Å
Zn ×8 at 0.7500 0.7500 0.2500; neighbours 4 Cd at 3.11 Å, 4 Ac at 3.11 Å
Cd ×4 at 0.5000 0.0000 0.5000; neighbours 8 Zn at 3.11 Å, 6 Ac at 3.59 Å
Volume 92.7 Å³ per formula unit, formation energy -0.95 eV per formula unit

---

### Ac3Ce
Space group Pm-3m (No. 221), 4 atoms in the conventional cell
Cell: a = 5.485 Å
Ac ×3 at 0.5000 0.0000 0.0000; neighbours 4 Ce at 3.88 Å, 8 Ac at 3.88 Å
Ce ×1 at 0.5000 0.5000 0.5000; neighbours 12 Ac at 3.88 Å
Volume 165.0 Å³ per formula unit, formation energy 0.10 eV per formula unit

---

### AcCe3
Space group Pm-3m (No. 221), 4 atoms in the conventional cell
Cell: a = 5.207 Å
Ac ×1 at 0.0000 0.0000 0.0000; neighbours 12 Ce at 3.68 Å, 6 Ac at 5.21 Å
Ce ×3 at 0.0000 0.5000 0.5000; neighbours 8 Ce at 3.68 Å, 4 Ac at 3.68 Å
Volume 141.2 Å³ per formula unit, formation energy 0.13 eV per formula unit

---

### AcCe3
Space group P6_3/mmc (No. 194), 8 atoms in the conventional cell
Cell: a = 7.425 Å, c = 6.013 Å
Ac ×2 at 0.6667 0.3333 0.2500; neighbours 12 Ce at 3.71 Å, 6 Ac at 5.24 Å
Ce ×6 at 0.3257 0.1629 0.7500; neighbours 8 Ce at 3.63–3.80 Å, 4 Ac at 3.71 Å
Volume 143.5 Å³ per formula unit, formation energy 0.19 eV per formula unit

---

### Ac3Ce
Space group I4/mmm (No. 139), 8 atoms in the conventional cell
Cell: a = 5.499 Å, c = 10.936 Å
Ac ×4 at 0.5000 0.0000 0.7500; neighbours 4 Ce at 3.88 Å, 8 Ac at 3.88 Å
Ac ×2 at 0.5000 0.5000 0.0000; neighbours 8 Ac at 3.88 Å, 4 Ce at 3.89 Å
Ce ×2 at 0.5000 0.5000 0.5000; neighbours 12 Ac at 3.88 Å
Volume 165.3 Å³ per formula unit, formation energy 0.11 eV per formula unit

---

### AcCe3
Space group I4/mmm (No. 139), 8 atoms in the conventional cell
Cell: a = 5.218 Å, c = 10.408 Å
Ac ×2 at 0.0000 0.0000 0.0000; neighbours 14 Ce at 3.68–5.20 Å, 4 Ac at 5.22 Å
Ce ×4 at 0.0000 0.5000 0.2500; neighbours 8 Ce at 3.68 Å, 4 Ac at 3.68 Å
Ce ×2 at 0.0000 0.0000 0.5000; neighbours 8 Ce at 3.68 Å, 6 Ac at 3.69–5.20 Å
Volume 141.7 Å³ per formula unit, formation energy 0.14 eV per formula unit

---

### Ac3Ce
Space group P6_3/mmc (No. 194), 8 atoms in the conventional cell
Cell: a = 7.841 Å, c = 6.252 Å
Ac ×6 at 0.3378 0.1689 0.7500; neighbours 4 Ce at 3.84–3.92 Å, 8 Ac at 3.87–3.97 Å
Ce ×2 at 0.6667 0.3333 0.2500; neighbours 12 Ac at 3.84–3.92 Å
Volume 166.4 Å³ per formula unit, formation energy 0.13 eV per formula unit

Ac3Cl
Space group C2/m (No. 12), 16 atoms in the conventional cell
Cell: a = 7.486 Å, b = 12.537 Å, c = 6.695 Å, β = 91.80 °
Ac ×8 at 0.8431 0.8313 0.7536; neighbours 2 Cl at 3.05–3.12 Å
Ac ×4 at 0.8070 0.5000 0.7849; neighbours 2 Cl at 3.05 Å
Cl ×4 at 0.0000 0.3526 0.5000; neighbours 6 Ac at 3.05–3.12 Å
Volume 157.0 Å³ per formula unit, formation energy −3.05 eV per formula unit

AcCl3
Space group P6_3/m (No. 176), 8 atoms in the conventional cell
Cell: a = 7.596 Å, c = 4.517 Å
Ac ×2 at 0.6667 0.3333 0.7500; neighbours 9 Cl at 3.00–3.02 Å
Cl ×6 at 0.6123 0.6988 0.7500; neighbours 3 Ac at 3.00–3.02 Å
Volume 112.9 Å³ per formula unit, formation energy −11.49 eV per formula unit
Same arrangement of atoms: PrBr3, UBr3, EuCl3, UCl3

Ac3Cl
Space group Immm (No. 71), 8 atoms in the conventional cell
Cell: a = 3.979 Å, b = 5.976 Å, c = 12.789 Å
Ac ×4 at 0.0000 0.5000 0.8144; neighbours 2 Cl at 3.10 Å
Ac ×2 at 0.5000 0.0000 0.0000; neighbours 2 Cl at 2.99 Å
Cl ×2 at 0.0000 0.0000 0.5000; neighbours 6 Ac at 2.99–3.10 Å
Volume 152.1 Å³ per formula unit, formation energy −3.12 eV per formula unit

Ac2Cl2O
Space group P4/mmm (No. 123), 5 atoms in the conventional cell
Cell: a = 4.579 Å, c = 13.415 Å
Ac ×2 at 0.5000 0.5000 0.1655; neighbours 1 O at 2.22 Å, 1 Cl at 2.65 Å
Cl ×2 at 0.5000 0.5000 0.6366; neighbours 1 Ac at 2.65 Å
O ×1 at 0.5000 0.5000 0.0000; neighbours 2 Ac at 2.22 Å
Volume 281.2 Å³ per formula unit, formation energy −7.75 eV per formula unit

AcClO
Space group P4/nmm (No. 129), 6 atoms in the conventional cell, origin choice 2
Cell: a = 4.217 Å, c = 7.055 Å
Ac ×2 at 0.7500 0.7500 0.8209; neighbours 4 O at 2.46 Å, 6 Cl at 3.18–3.87 Å
Cl ×2 at 0.2500 0.2500 0.6303; neighbours 6 Ac at 3.18–3.87 Å
O ×2 at 0.7500 0.2500 0.0000; neighbours 4 Ac at 2.46 Å
Volume 62.7 Å³ per formula unit, formation energy −10.62 eV per formula unit
Same arrangement of atoms: BaIF, ErClO

Ac3Cr
Space group Pm-3m (No. 221), 4 atoms in the conventional cell
Cell: a = 5.285 Å
Ac ×3 at 0.5000 0.0000 0.0000; neighbours 4 Cr at 3.74 Å, 14 Ac at 3.74–5.28 Å
Cr ×1 at 0.5000 0.5000 0.5000; neighbours 12 Ac at 3.74 Å
Volume 147.6 Å³ per formula unit, formation energy 1.71 eV per formula unit
Same arrangement of atoms: Tm3In, Pm3Pb, Hf3Au

CsAc3
Space group Pm-3m (No. 221), 4 atoms in the conventional cell
Cell: a = 5.764 Å
Cs ×1 at 0.5000 0.5000 0.5000; neighbours 12 Ac at 4.08 Å, 6 Cs at 5.76 Å
Ac ×3 at 0.5000 0.0000 0.0000; neighbours 4 Cs at 4.08 Å, 8 Ac at 4.08 Å
Volume 191.5 Å³ per formula unit, formation energy 1.69 eV per formula unit
Same arrangement of atoms: YbAl3, PmIn3, CeRh3, SmSn3

Cs3Ac
Space group P4/mmm (No. 123), 4 atoms in the conventional cell
Cell: a = 6.853 Å, c = 6.890 Å
Cs ×2 at 0.0000 0.5000 0.5000; neighbours 8 Cs at 4.85 Å, 4 Ac at 4.86 Å
Cs ×1 at 0.5000 0.5000 0.0000; neighbours 4 Ac at 4.85 Å, 8 Cs at 4.86 Å
Ac ×1 at 0.0000 0.0000 0.0000; neighbours 12 Cs at 4.85 Å
Volume 323.6 Å³ per formula unit, formation energy 1.99 eV per formula unit